# Relaxed crystal structures (calculated, machine-learned potential, ±5 kJ/mol per atom)

Na5AgGe2S7
Space group C2/c (No. 15), 60 atoms in the conventional cell
Cell: a = 9.078 Å, b = 10.191 Å, c = 14.710 Å, β = 103.89 °
Na ×8 at 0.6195 0.6438 0.0822; neighbours 6 S at 2.85–3.10 Å
Na ×4 at 0.5000 0.0000 0.0000; neighbours 6 S at 2.78–3.00 Å
Na ×8 at 0.2585 0.2229 0.6399; neighbours 6 S at 2.78–3.46 Å
Ag ×4 at 0.5000 0.9145 0.7500; neighbours 4 S at 2.57–2.66 Å
Ge ×8 at 0.1595 0.0783 0.8601; neighbours 4 S at 2.19–2.26 Å
S ×8 at 0.1955 0.9336 0.9742; neighbours 1 Ge at 2.20 Å, 5 Na at 2.78–2.89 Å
S ×8 at 0.5613 0.7629 0.8937; neighbours 1 Ge at 2.19 Å, 1 Ag at 2.57 Å, 4 Na at 2.86–3.00 Å
S ×8 at 0.3700 0.1146 0.8162; neighbours 1 Ge at 2.19 Å, 1 Ag at 2.66 Å, 4 Na at 2.78–3.46 Å
S ×4 at 0.5000 0.4577 0.7500; neighbours 2 Ge at 2.26 Å, 4 Na at 3.10–3.38 Å
Volume 330.3 Å³ per formula unit, formation energy -1431 kJ/mol

NdMo6Se8
Space group R-3 (No. 148), 45 atoms in the conventional cell
Cell: a = 9.376 Å, c = 11.920 Å
Nd ×3 at 0.6667 0.3333 0.3333; neighbours 8 Se at 2.87–3.07 Å
Mo ×18 at 0.3155 0.4941 0.2604; neighbours 5 Se at 2.51–2.72 Å, 4 Mo at 2.67–2.71 Å
Se ×6 at 0.3333 0.6667 0.4261; neighbours 3 Mo at 2.51 Å, 1 Nd at 2.87 Å
Se ×18 at 0.3770 0.0070 0.2492; neighbours 4 Mo at 2.56–2.72 Å, 1 Nd at 3.07 Å
Volume 302.5 Å³ per formula unit, formation energy -1234 kJ/mol
Same arrangement of atoms: TbMo6Se8, LuMo6S8, HoMo6S8, ErMo6S8

DyUTe6
Space group Amm2 (No. 38), 16 atoms in the conventional cell
Cell: a = 4.327 Å, b = 4.325 Å, c = 25.038 Å
Dy ×2 at 0.5000 0.0000 0.1675; neighbours 9 Te at 3.19–3.25 Å, 4 Dy at 4.33 Å
U ×2 at 0.0000 0.5000 0.3331; neighbours 9 Te at 3.21–3.23 Å, 4 U at 4.33 Å
Te ×2 at 0.0000 0.0000 0.4286; neighbours 4 Te at 3.06 Å, 2 U at 3.22 Å
Te ×2 at 0.5000 0.5000 0.0713; neighbours 4 Te at 3.06 Å, 2 Dy at 3.24 Å
Te ×2 at 0.0000 0.5000 0.2048; neighbours 4 Dy at 3.20 Å, 1 U at 3.21 Å
Te ×2 at 0.5000 0.0000 0.2948; neighbours 1 Dy at 3.19 Å, 4 U at 3.21 Å
Te ×2 at 0.0000 0.0000 0.0709; neighbours 4 Te at 3.06 Å, 2 Dy at 3.25 Å
Te ×2 at 0.5000 0.5000 0.4287; neighbours 4 Te at 3.06 Å, 2 U at 3.23 Å
Volume 234.3 Å³ per formula unit, formation energy -752 kJ/mol

LiCr3H2P3O12
Space group P-1 (No. 2), 42 atoms in the conventional cell
Cell: a = 6.407 Å, b = 8.490 Å, c = 8.907 Å, α = 97.79 °, β = 106.23 °, γ = 104.84 °
Li ×2 at 0.7560 0.9738 0.9948; neighbours 5 O at 1.98–2.47 Å
Cr ×2 at 0.9097 0.6425 0.9678; neighbours 6 O at 1.99–2.43 Å
Cr ×2 at 0.3966 0.9655 0.6361; neighbours 6 O at 1.99–2.35 Å
Cr ×2 at 0.7649 0.7147 0.2868; neighbours 6 O at 2.05–2.45 Å
P ×2 at 0.9019 0.9094 0.6869; neighbours 4 O at 1.51–1.57 Å
P ×2 at 0.3976 0.6876 0.8956; neighbours 4 O at 1.51–1.61 Å
P ×2 at 0.7443 0.3319 0.6756; neighbours 4 O at 1.53–1.56 Å
H ×2 at 0.8225 0.6391 0.6294; neighbours 1 O at 1.02 Å
H ×2 at 0.3050 0.6039 0.6328; neighbours 1 O at 1.01 Å
O ×2 at 0.9342 0.8918 0.8584; neighbours 1 P at 1.52 Å, 2 Li at 1.98–2.05 Å, 1 Cr at 2.43 Å
O ×2 at 0.7016 0.9703 0.6183; neighbours 1 P at 1.51 Å, 2 Cr at 1.99–2.35 Å
O ×2 at 0.4220 0.8597 0.8605; neighbours 1 P at 1.51 Å, 2 Li at 2.04–2.47 Å, 1 Cr at 2.28 Å
O ×2 at 0.2158 0.6292 0.9699; neighbours 1 P at 1.51 Å, 2 Cr at 1.99–2.43 Å
O ×2 at 0.8787 0.9733 0.3255; neighbours 1 P at 1.54 Å, 2 Cr at 2.06 Å
O ×2 at 0.8636 0.7363 0.5763; neighbours 1 H at 1.02 Å, 1 P at 1.57 Å, 1 Cr at 2.45 Å
O ×2 at 0.7703 0.5173 0.7293; neighbours 1 P at 1.53 Å, 1 Cr at 2.07 Å
O ×2 at 0.5261 0.2276 0.7014; neighbours 1 P at 1.55 Å, 2 Cr at 2.07–2.10 Å
O ×2 at 0.3720 0.3156 0.9970; neighbours 1 P at 1.53 Å, 2 Cr at 2.02–2.39 Å, 1 Li at 2.40 Å
O ×2 at 0.3274 0.5529 0.7302; neighbours 1 H at 1.01 Å, 1 P at 1.61 Å, 1 Cr at 2.17 Å
O ×2 at 0.2704 0.7106 0.5001; neighbours 1 P at 1.53 Å, 1 Cr at 2.16 Å
O ×2 at 0.9574 0.2952 0.7815; neighbours 1 P at 1.56 Å, 2 Cr at 2.05–2.09 Å
Volume 219.2 Å³ per formula unit, formation energy -4481 kJ/mol